# CuH9CN4SCl3O polymorphs (computed, machine-learned potential, ±3 kcal/mol)

1) P-1, 273.7 Å³ per formula unit, energy above the lowest 0.0 kcal/mol
   Cu: 1 N at 1.91 Å, 1 S at 2.23 Å, 2 Cl at 2.31–2.66 Å
   H: 0 to 1 O at 0.96 Å, 0 to 1 N at 1.02 Å, 0 to 1 Cl at 1.30 Å
   C: 2 N at 1.16–1.33 Å
   S: 1 N at 1.68 Å, 1 S at 2.21 Å, 1 Cu at 2.23 Å
   N: 0 to 1 N at 1.23 Å, 0 to 1 Cu at 1.91 Å, 0 to 2 H at 1.02 Å, 0 to 1 C at 1.16–1.33 Å, 0 to 1 S at 1.68 Å
   Cl: 0 to 1 H at 1.30 Å, 0 to 2 Cu at 2.31–2.66 Å
   O: 2 H at 0.96 Å
2) P-1, 272.4 Å³ per formula unit, energy above the lowest 1.1 kcal/mol
   Cu: 1 N at 1.89 Å, 1 Cl at 2.24 Å, 1 S at 2.24 Å
   H: 0 to 1 O at 0.97 Å, 0 to 1 N at 1.03 Å, 0 to 1 Cl at 1.29 Å
   C: 2 N at 1.16–1.33 Å
   S: 1 N at 1.68 Å, 1 S at 2.22 Å, 1 Cu at 2.24 Å
   N: 0 to 1 N at 1.23 Å, 0 to 1 Cu at 1.89 Å, 0 to 2 H at 1.03 Å, 0 to 1 C at 1.16–1.33 Å, 0 to 1 S at 1.68 Å
   Cl: 0 to 1 H at 1.29 Å, 0 to 1 Cu at 2.24 Å
   O: 2 H at 0.97 Å

---

# Mixtures of solids and their lowest-energy products at 0 K

CCl4 + 4 Ag -> C + 4 AgCl
Formation energies (eV): CCl4 -1.468; Ag 0.000; C 0.000; AgCl -1.321.
ΔE = 1×(0.000) + 4×(-1.321) − 1×(-1.468) − 4×(0.000) ≈ -3.82 ± 0.18 eV

2 Au2O3 + 3 Pu -> 4 Au + 3 PuO2
Formation energies (eV): Au2O3 -0.32; Pu 0.00; Au 0.00; PuO2 -10.82.
ΔE = 4×(0.00) + 3×(-10.82) − 2×(-0.32) − 3×(0.00) = -31.82 ± 0.3 eV

9 OsO2 + 26 Ag2O -> 5 OsO4 + 4 Ag13OsO6
Formation energies (eV): OsO2 -2.9539; Ag2O -0.3605; OsO4 -4.1829; Ag13OsO6 -5.4520.
ΔE = 5×(-4.1829) + 4×(-5.4520) − 9×(-2.9539) − 26×(-0.3605) ≈ -6.76 ± 0.7 eV

---

# Relaxed crystal structures (±0.05 eV per atom)

### Sn2H21C6ClO2
Space group P2_1/c (No. 14), 128 atoms in the conventional cell
Cell: a = 9.745 Å, b = 11.118 Å, c = 15.148 Å, β = 122.75 °
Sn ×4; neighbours 3 C at 2.12 Å, 1 O at 2.45 Å, 1 Cl at 2.55 Å
Sn ×4; neighbours 2 O at 2.07–2.92 Å, 3 C at 2.12 Å, 1 Cl at 3.35 Å
H ×4; neighbours 1 C at 1.09 Å
H ×4; neighbours 1 C at 1.09 Å
H ×4; neighbours 1 C at 1.09 Å
H ×4
H ×4; neighbours 1 C at 1.09 Å
H ×4; neighbours 1 C at 1.09 Å
H ×4; neighbours 1 C at 1.09 Å
H ×4; neighbours 1 C at 1.09 Å
H ×4; neighbours 1 C at 1.09 Å
H ×4; neighbours 1 C at 1.09 Å
H ×4; neighbours 1 C at 1.09 Å
H ×4; neighbours 1 C at 1.09 Å
H ×4; neighbours 1 C at 1.09 Å
H ×4; neighbours 1 C at 1.09 Å
H ×4; neighbours 1 O at 0.98 Å
H ×4; neighbours 1 C at 1.09 Å
H ×4; neighbours 1 C at 1.09 Å
H ×4
H ×4; neighbours 1 C at 1.09 Å
H ×4; neighbours 1 C at 1.08 Å
H ×4; neighbours 1 C at 1.09 Å
C ×4; neighbours 3 H at 1.09 Å, 1 Sn at 2.13 Å
C ×4; neighbours 3 H at 1.09 Å, 1 Sn at 2.13 Å
C ×4; neighbours 3 H at 1.09 Å, 1 Sn at 2.12 Å
C ×4; neighbours 3 H at 1.09 Å, 1 Sn at 2.12 Å
C ×4; neighbours 3 H at 1.08 Å, 1 Sn at 2.12 Å
C ×4; neighbours 3 H at 1.09 Å, 1 Sn at 2.12 Å
Cl ×4; neighbours 2 Sn at 2.55–3.35 Å
O ×4; neighbours 1 O at 1.47 Å, 1 Sn at 2.07 Å
O ×4; neighbours 1 H at 0.98 Å, 1 O at 1.47 Å, 2 Sn at 2.45–2.92 Å
Volume 345.1 Å³ per formula unit, formation energy -6.77 eV per formula unit

---

### VH11C3Cl2O4
Space group P2_1/c (No. 14), 84 atoms in the conventional cell
Cell: a = 8.859 Å, b = 10.641 Å, c = 11.643 Å, β = 126.58 °
V ×4; neighbours 4 O at 1.58–2.22 Å, 2 Cl at 2.32–2.34 Å
H ×4; neighbours 1 O at 0.98 Å
H ×4; neighbours 1 O at 0.97 Å
H ×4; neighbours 1 C at 1.09 Å
H ×4; neighbours 1 C at 1.09 Å
H ×4; neighbours 1 C at 1.09 Å
H ×4; neighbours 1 C at 1.09 Å
H ×4; neighbours 1 C at 1.09 Å
H ×4; neighbours 1 C at 1.09 Å
H ×4; neighbours 1 C at 1.09 Å
H ×4; neighbours 1 C at 1.09 Å
H ×4; neighbours 1 C at 1.09 Å
C ×4; neighbours 3 H at 1.09 Å, 1 O at 1.42 Å
C ×4; neighbours 3 H at 1.09 Å, 1 O at 1.43 Å
C ×4; neighbours 3 H at 1.09 Å, 1 O at 1.44 Å
Cl ×4; neighbours 1 V at 2.32 Å
Cl ×4; neighbours 1 V at 2.34 Å
O ×4; neighbours 1 V at 1.58 Å
O ×4; neighbours 1 C at 1.42 Å, 1 V at 1.75 Å
O ×4; neighbours 1 H at 0.98 Å, 1 C at 1.43 Å, 1 V at 2.11 Å
O ×4; neighbours 1 H at 0.97 Å, 1 C at 1.44 Å, 1 V at 2.22 Å
Volume 220.3 Å³ per formula unit, formation energy -16.05 eV per formula unit

---

### V2H28C12Cl2O7
Space group P2_1/c (No. 14), 204 atoms in the conventional cell
Cell: a = 8.377 Å, b = 10.795 Å, c = 21.374 Å, β = 97.57 °
V ×4; neighbours 5 O at 1.58–2.47 Å, 1 Cl at 2.28 Å
V ×4; neighbours 5 O at 1.58–2.62 Å, 1 Cl at 2.27 Å
H ×4; neighbours 1 C at 1.09 Å
H ×4; neighbours 1 C at 1.09 Å
H ×4; neighbours 1 C at 1.09 Å
H ×4; neighbours 1 C at 1.09 Å
H ×4; neighbours 1 C at 1.09 Å
H ×4; neighbours 1 C at 1.09 Å
H ×4; neighbours 1 C at 1.09 Å
H ×4; neighbours 1 C at 1.09 Å
H ×4; neighbours 1 C at 1.09 Å
H ×4; neighbours 1 C at 1.09 Å
H ×4; neighbours 1 C at 1.09 Å
H ×4; neighbours 1 C at 1.09 Å
H ×4; neighbours 1 C at 1.09 Å
H ×4; neighbours 1 C at 1.09 Å
H ×4; neighbours 1 C at 1.09 Å
H ×4; neighbours 1 C at 1.09 Å
H ×4; neighbours 1 C at 1.09 Å
H ×4; neighbours 1 C at 1.09 Å
H ×4; neighbours 1 C at 1.09 Å
H ×4; neighbours 1 C at 1.09 Å
H ×4; neighbours 1 C at 1.09 Å
H ×4; neighbours 1 C at 1.09 Å
H ×4; neighbours 1 C at 1.09 Å
H ×4; neighbours 1 C at 1.09 Å
H ×4; neighbours 1 C at 1.09 Å
H ×4; neighbours 1 C at 1.09 Å
H ×4; neighbours 1 C at 1.09 Å
H ×4; neighbours 1 C at 1.09 Å
C ×4; neighbours 2 H at 1.09 Å, 1 O at 1.43 Å, 1 C at 1.51 Å
C ×4; neighbours 2 H at 1.09 Å, 1 O at 1.43 Å, 1 C at 1.51 Å
C ×4; neighbours 2 H at 1.09 Å, 1 O at 1.43 Å, 1 C at 1.51 Å
C ×4; neighbours 2 H at 1.09 Å, 1 O at 1.43 Å, 1 C at 1.51 Å
C ×4; neighbours 2 H at 1.09 Å, 1 O at 1.44 Å, 1 C at 1.52 Å
C ×4; neighbours 2 H at 1.09 Å, 2 C at 1.52–1.54 Å
C ×4; neighbours 2 H at 1.09 Å, 2 C at 1.53 Å
C ×4; neighbours 2 H at 1.09 Å, 1 O at 1.44 Å, 1 C at 1.53 Å
C ×4; neighbours 3 H at 1.09 Å, 1 C at 1.51 Å
C ×4; neighbours 3 H at 1.09 Å, 1 C at 1.51 Å
C ×4; neighbours 3 H at 1.09 Å, 1 C at 1.51 Å
C ×4; neighbours 3 H at 1.09 Å, 1 C at 1.51 Å
Cl ×4; neighbours 1 V at 2.28 Å
Cl ×4; neighbours 1 V at 2.27 Å
O ×4; neighbours 2 C at 1.44 Å, 2 V at 2.47–2.62 Å
O ×4; neighbours 1 V at 1.58 Å
O ×4; neighbours 1 V at 1.58 Å
O ×4; neighbours 1 C at 1.43 Å, 2 V at 1.94–2.02 Å
O ×4; neighbours 1 C at 1.43 Å, 2 V at 1.95–2.00 Å
O ×4; neighbours 1 C at 1.43 Å, 1 V at 1.76 Å
O ×4; neighbours 1 C at 1.43 Å, 1 V at 1.75 Å
Volume 479.0 Å³ per formula unit, formation energy -28.65 eV per formula unit

---

# Relaxed crystal structures (±3 kJ/mol per atom)

### SnRe2C10Cl2O10
Space group P2_1/c (No. 14), 100 atoms in the conventional cell
Cell: a = 10.372 Å, b = 15.197 Å, c = 16.069 Å, β = 113.26 °
Re ×4 at 0.7687 0.2814 0.6866; neighbours 2 Cl at 2.25 Å, 1 Re at 2.34 Å, 1 Sn at 2.52 Å
Re ×4 at 0.6644 0.2720 0.2816; neighbours 2 O at 1.72–2.21 Å, 2 C at 1.96–2.21 Å, 1 Re at 2.34 Å
Sn ×4 at 0.0090 0.2711 0.8130; neighbours 1 Re at 2.52 Å, 1 O at 2.89 Å
C ×4 at 0.2714 0.1451 0.2249; neighbours 1 O at 1.13 Å
C ×4 at 0.5521 0.6181 0.5413; neighbours 1 O at 1.13 Å
C ×4 at 0.2093 0.8824 0.1373; neighbours 1 O at 1.19 Å, 1 Re at 2.21 Å
C ×4 at 0.9800 0.0088 0.5449; neighbours 3 C at 1.43–1.67 Å
C ×4 at 0.3844 0.3445 0.0046; neighbours 1 O at 1.13 Å
C ×4 at 0.1412 0.0469 0.9922; neighbours 1 O at 1.13 Å
C ×4 at 0.0016 0.9246 0.5123; neighbours 1 O at 1.19 Å, 2 C at 1.43 Å
C ×4 at 0.2223 0.3886 0.1867; neighbours 1 O at 1.13 Å
C ×4 at 0.3053 0.6568 0.1593; neighbours 1 O at 1.14 Å, 1 Re at 1.96 Å
C ×4 at 0.0343 0.9575 0.2353; neighbours 1 O at 1.13 Å
Cl ×4 at 0.7332 0.4274 0.6602; neighbours 1 Re at 2.26 Å
Cl ×4 at 0.7771 0.1814 0.5858; neighbours 1 Re at 2.25 Å
O ×4 at 0.6384 0.8973 0.7732; neighbours 1 C at 1.13 Å
O ×4 at 0.9061 0.5136 0.2198; neighbours 1 C at 1.13 Å
O ×4 at 0.0039 0.6527 0.0254; neighbours 1 C at 1.19 Å, 1 Sn at 2.89 Å
O ×4 at 0.8598 0.8800 0.9955; neighbours 1 C at 1.13 Å
O ×4 at 0.8054 0.3240 0.4151; neighbours 1 C at 1.19 Å, 1 Re at 2.21 Å
O ×4 at 0.6642 0.9085 0.4872; neighbours 1 C at 1.13 Å
O ×4 at 0.3074 0.9121 0.6311; neighbours 1 C at 1.14 Å
O ×4 at 0.4774 0.8581 0.0720; neighbours 1 C at 1.13 Å
O ×4 at 0.5072 0.7975 0.2839; neighbours 1 Re at 1.72 Å
O ×4 at 0.2406 0.3562 0.2536; neighbours 1 C at 1.13 Å
Volume 581.8 Å³ per formula unit, formation energy -674 kJ/mol

### RhC2ClO2
Space group I-42d (No. 122), 96 atoms in the conventional cell
Cell: a = 13.918 Å, c = 9.086 Å
Rh ×16 at 0.3512 0.2278 0.7934; neighbours 2 C at 1.85 Å, 2 Cl at 2.38 Å
C ×16 at 0.3904 0.3828 0.3616; neighbours 1 O at 1.14 Å, 1 Rh at 1.85 Å
C ×16 at 0.3018 0.5894 0.0637; neighbours 1 O at 1.14 Å, 1 Rh at 1.85 Å
Cl ×16 at 0.7943 0.6362 0.0903; neighbours 2 Rh at 2.38 Å
O ×16 at 0.8464 0.4500 0.7721; neighbours 1 C at 1.14 Å
O ×16 at 0.4103 0.4531 0.3053; neighbours 1 C at 1.14 Å
Volume 110.0 Å³ per formula unit, formation energy -440 kJ/mol

### C10SCl12O3
Space group P2_1/c (No. 14), 104 atoms in the conventional cell
Cell: a = 14.175 Å, b = 8.696 Å, c = 16.384 Å, β = 111.76 °
C ×4 at 0.8107 0.1351 0.8780; neighbours 3 C at 1.52–1.57 Å, 1 Cl at 1.72 Å
C ×4 at 0.6962 0.1300 0.8154; neighbours 3 C at 1.56–1.59 Å, 1 Cl at 1.73 Å
C ×4 at 0.6925 0.2490 0.7410; neighbours 3 C at 1.57–1.59 Å, 1 Cl at 1.73 Å
C ×4 at 0.8241 0.1490 0.7326; neighbours 3 C at 1.56–1.59 Å, 1 Cl at 1.72 Å
C ×4 at 0.6709 0.9844 0.6767; neighbours 1 O at 1.43 Å, 2 C at 1.52 Å, 1 Cl at 1.74 Å
C ×4 at 0.7143 0.9745 0.7766; neighbours 3 C at 1.52–1.57 Å, 1 Cl at 1.73 Å
C ×4 at 0.8522 0.2937 0.8712; neighbours 2 C at 1.52 Å, 2 Cl at 1.76 Å
C ×4 at 0.8274 0.0294 0.8073; neighbours 3 C at 1.56–1.59 Å, 1 Cl at 1.72 Å
C ×4 at 0.7102 0.1448 0.6701; neighbours 3 C at 1.52–1.57 Å, 1 Cl at 1.73 Å
C ×4 at 0.8056 0.3054 0.7716; neighbours 3 C at 1.52–1.57 Å, 1 Cl at 1.73 Å
S ×4 at 0.2955 0.2975 0.9428; neighbours 3 O at 1.41–1.58 Å, 1 Cl at 2.00 Å
Cl ×4 at 0.6792 0.2254 0.5671; neighbours 1 C at 1.73 Å
Cl ×4 at 0.3982 0.1352 0.9505; neighbours 1 S at 2.00 Å
Cl ×4 at 0.6014 0.1434 0.8577; neighbours 1 C at 1.73 Å
Cl ×4 at 0.9855 0.2948 0.9104; neighbours 1 C at 1.76 Å
Cl ×4 at 0.4607 0.4704 0.8711; neighbours 1 C at 1.74 Å
Cl ×4 at 0.8418 0.0600 0.9820; neighbours 1 C at 1.72 Å
Cl ×4 at 0.5937 0.3794 0.7104; neighbours 1 C at 1.73 Å
Cl ×4 at 0.6891 0.8060 0.8207; neighbours 1 C at 1.73 Å
Cl ×4 at 0.9239 0.8959 0.8374; neighbours 1 C at 1.72 Å
Cl ×4 at 0.8039 0.4348 0.9220; neighbours 1 C at 1.76 Å
Cl ×4 at 0.9166 0.1302 0.6884; neighbours 1 C at 1.72 Å
Cl ×4 at 0.8296 0.4724 0.7254; neighbours 1 C at 1.73 Å
O ×4 at 0.2035 0.2231 0.9329; neighbours 1 S at 1.41 Å
O ×4 at 0.6582 0.9054 0.4898; neighbours 1 S at 1.41 Å
O ×4 at 0.2747 0.3671 0.8488; neighbours 1 C at 1.43 Å, 1 S at 1.58 Å
Volume 468.9 Å³ per formula unit, formation energy -704 kJ/mol

### C2SbSCl3O
Space group P2_1/c (No. 14), 64 atoms in the conventional cell
Cell: a = 8.937 Å, b = 7.273 Å, c = 25.781 Å, β = 101.55 °
Sb ×4 at 0.4728 0.8833 0.4048; neighbours 3 Cl at 2.34–2.37 Å
Sb ×4 at 0.9645 0.9734 0.4104; neighbours 1 C at 2.14 Å, 2 Cl at 2.35 Å
C ×4 at 0.4697 0.0000 0.2415; neighbours 1 C at 1.22 Å, 1 S at 1.74 Å
C ×4 at 0.5283 0.1471 0.2562; neighbours 1 C at 1.22 Å, 1 S at 1.75 Å
C ×4 at 0.1204 0.1766 0.5300; neighbours 1 C at 1.22 Å, 1 Sb at 2.14 Å
C ×4 at 0.1704 0.2518 0.4945; neighbours 1 C at 1.22 Å, 1 S at 1.74 Å
S ×4 at 0.6243 0.3206 0.2965; neighbours 1 O at 1.46 Å, 2 C at 1.74 Å
S ×4 at 0.2775 0.3572 0.4535; neighbours 1 O at 1.46 Å, 1 C at 1.74 Å, 1 Cl at 2.08 Å
Cl ×4 at 0.2581 0.8579 0.3364; neighbours 1 Sb at 2.34 Å
Cl ×4 at 0.5378 0.5683 0.4019; neighbours 1 Sb at 2.37 Å
Cl ×4 at 0.3515 0.8257 0.4767; neighbours 1 Sb at 2.37 Å
Cl ×4 at 0.0929 0.4889 0.4059; neighbours 1 S at 2.08 Å
Cl ×4 at 0.8013 0.8171 0.3417; neighbours 1 Sb at 2.35 Å
Cl ×4 at 0.7907 0.2102 0.4176; neighbours 1 Sb at 2.35 Å
O ×4 at 0.7847 0.3210 0.2924; neighbours 1 S at 1.46 Å
O ×4 at 0.3238 0.2121 0.4210; neighbours 1 S at 1.46 Å
Volume 205.2 Å³ per formula unit, formation energy -112 kJ/mol

---

# Mixtures of solids and their lowest-energy products at 0 K

4 CCl3 + 3 Ti -> 4 C + 3 TiCl4   -488 ± 9 kcal/mol
CaF2 + La: no products of lower energy found

---

CaCl2 + Er: no products of lower energy found
PbTe + CuTe: no products of lower energy found
2 GeS2 + 2 Sn -> Ge + SnS + SnGeS3   -78 ± 30 kJ/mol
CuBr2 + EuBr2 -> CuBr + EuBr3   -8 ± 4 kJ/mol
Tb2Se3 + Hg: no products of lower energy found
FeF2 + LiF: no products of lower energy found

---

# CaCl2 polymorphs (±1.9 kJ/mol)

A) Pnma, 67.9 Å³ per formula unit, energy above the lowest 11.8 kJ/mol
   Ca: 9 Cl at 2.81–3.49 Å
   Cl: 4 Ca at 2.83–2.87 Å
   Cl: 5 Ca at 2.81–3.49 Å

B) Pbcn, 81.7 Å³ per formula unit, energy above the lowest 0.0 kJ/mol
   Ca: 6 Cl at 2.72–2.75 Å
   Cl: 3 Ca at 2.72–2.75 Å

C) Pnnm, 82.2 Å³ per formula unit, energy above the lowest 0.4 kJ/mol
   Ca: 6 Cl at 2.73 Å
   Cl: 3 Ca at 2.73 Å

D) Fm-3m, 73.8 Å³ per formula unit, energy above the lowest 10.4 kJ/mol
   Ca: 8 Cl at 2.88 Å
   Cl: 4 Ca at 2.88 Å

---

# Mixtures of solids and their lowest-energy products at 0 K

CaCl2 + FeCl2: no products of lower energy found

ThBr4 + 2 Mg = Th + 2 MgBr2
Formation energies (eV): ThBr4 -9.809; Mg 0.000; Th 0.000; MgBr2 -5.306.
ΔE = 1×(0.000) + 2×(-5.306) − 1×(-9.809) − 2×(0.000) ≈ -0.80 ± 0.14 eV

PbS + Bi2S3: no products of lower energy found

MnO + CuO = CuMnO2
Formation energies (eV): MnO -4.08; CuO -1.61; CuMnO2 -6.16.
ΔE = 1×(-6.16) − 1×(-4.08) − 1×(-1.61) = -0.47 ± 0.07 eV

---

CaCl2 + PbCl2: no products of lower energy found

Eu2S3 + Sc = 2 EuS + ScS
Formation energies (kcal/mol): Eu2S3 -232.0; Sc 0.0; EuS -114.3; ScS -96.2.
ΔE = 2×(-114.3) + 1×(-96.2) − 1×(-232.0) − 1×(0.0) ≈ -93 ± 5 kcal/mol

---

# Solid-state reactions, energies at 0 K

3 CaCl2 + Y2O3 = 3 CaO + 2 YCl3
Formation energies (kcal/mol): CaCl2 -191.4; Y2O3 -459.8; CaO -151.8; YCl3 -243.3.
ΔE = 3×(-151.8) + 2×(-243.3) − 3×(-191.4) − 1×(-459.8) ≈ 92 ± 5 kcal/mol

3 LiF + NdBr3 = 3 LiBr + NdF3
Formation energies (kcal/mol): LiF -148.1; NdBr3 -201.2; LiBr -82.4; NdF3 -406.1.
ΔE = 3×(-82.4) + 1×(-406.1) − 3×(-148.1) − 1×(-201.2) ≈ -8 ± 1.7 kcal/mol